Crystal structures (computed, ±0.05 eV/atom)

YWO3
Space group Cm (No. 8), 60 atoms in the conventional cell
Cell: a = 6.034 Å, b = 10.440 Å, c = 12.015 Å, β = 91.07 °
Y ×4 at 0.0034 0.6677 0.7689
Y ×4 at 0.0018 0.3345 0.2699
Y ×2 at 0.4960 0.5000 0.2194
Y ×2 at 0.4919 0.5000 0.7205
W ×2 at 0.7788 0.5000 0.4987
W ×4 at 0.7137 0.3793 0.9978
W ×4 at 0.8605 0.8052 0.4990
W ×2 at 0.0749 0.5000 0.0040
O ×4 at 0.0258 0.6906 0.9746
O ×4 at 0.0295 0.3638 0.4806
O ×2 at 0.4467 0.5000 0.0248
O ×2 at 0.4422 0.5000 0.5203
O ×2 at 0.1282 0.5000 0.1638
O ×4 at 0.8189 0.1834 0.6713
O ×4 at 0.6898 0.6752 0.1548
O ×2 at 0.8493 0.5000 0.6667
O ×2 at 0.1812 0.5000 0.8420
O ×4 at 0.8552 0.1562 0.3271
O ×4 at 0.6580 0.6425 0.8375
O ×2 at 0.7972 0.5000 0.3269
Volume 63.1 Å³ per formula unit, formation energy -2.741 eV/atom

---

Na2BaPb
Space group P-1 (No. 2), 4 atoms in the conventional cell
Cell: a = 5.557 Å, b = 5.565 Å, c = 5.569 Å, α = 119.89 °, β = 90.04 °, γ = 119.87 °
Ba ×1 at 0.5000 0.0000 0.0000
Na ×2 at 0.2501 0.5009 0.2511
Pb ×1 at 0.0000 0.0000 0.5000
Volume 122.2 Å³ per formula unit, formation energy -0.343 eV/atom

---

Mg4Si7
Space group Pm (No. 6), 22 atoms in the conventional cell
Cell: a = 6.989 Å, b = 3.861 Å, c = 14.416 Å, β = 94.33 °
Mg ×1 at 0.0448 0.5000 0.9353
Mg ×1 at 0.3587 0.5000 0.5055
Mg ×1 at 0.1975 0.0000 0.3579
Mg ×1 at 0.5626 0.0000 0.6547
Mg ×1 at 0.5945 0.5000 0.8327
Mg ×1 at 0.5402 0.0000 0.1720
Mg ×1 at 0.6497 0.0000 0.4174
Mg ×1 at 0.0518 0.0000 0.5710
Si ×1 at 0.4167 0.0000 0.9514
Si ×1 at 0.8543 0.0000 0.0518
Si ×1 at 0.6405 0.5000 0.0207
Si ×1 at 0.1994 0.0000 0.0683
Si ×1 at 0.7450 0.5000 0.5519
Si ×1 at 0.9624 0.5000 0.4323
Si ×1 at 0.2032 0.5000 0.1762
Si ×1 at 0.8864 0.0000 0.8027
Si ×1 at 0.2731 0.5000 0.6943
Si ×1 at 0.9361 0.0000 0.2150
Si ×1 at 0.4443 0.5000 0.3083
Si ×1 at 0.2493 0.0000 0.8003
Si ×1 at 0.9118 0.5000 0.7017
Si ×1 at 0.7812 0.5000 0.2820
Volume 194.0 Å³ per formula unit, formation energy 0.142 eV/atom